## Isostructural Na6M2Se7, M = Si, Ge and Sn, C2/c (No. 15) (calculated, machine-learned potential, ±0.7 kcal/mol per atom)

compound,a (Å),b (Å),c (Å),β (°),volume per formula unit (Å³),formation energy from the elements (kcal/mol)
Na6Si2Se7,9.320,10.742,15.617,104.9,377.7,-381
Na6Ge2Se7,9.374,10.866,15.726,104.6,387.5,-349
Na6Sn2Se7,9.619,11.129,15.886,105.1,410.5,-355


## Isostructural NaTTl2, T = La, Pr, Nd, Gd, Tb and Dy, Fm-3m (No. 225) (±0.05 eV/atom)

compound	a (Å)	T–Tl distance (Å)	energy of formation (eV/atom)
NaLaTl2	7.644	3.31	-0.386
NaPrTl2	7.548	3.27	-0.368
NaNdTl2	7.525	3.26	-0.363
NaGdTl2	7.456	3.23	-0.326
NaTbTl2	7.432	3.22	-0.323
NaDyTl2	7.418	3.21	-0.322


## Isostructural NaAlAP2SO12, A = Ti, Zr and Hf, Cc (No. 9) (±0.03 eV per atom)

| compound | a (Å) | b (Å) | c (Å) | β (°) | volume per formula unit (Å³) | A–O distance (Å) | formation energy from the elements (eV per formula unit) |
| --- | --- | --- | --- | --- | --- | --- | --- |
| NaAlTiP2SO12 | 14.523 | 8.360 | 8.652 | 124.3 | 217.1 | 1.85 | -47.13 |
| NaAlZrP2SO12 | 14.829 | 8.539 | 8.967 | 125.1 | 232.3 | 1.99 | -48.68 |
| NaAlHfP2SO12 | 14.795 | 8.524 | 8.953 | 125.1 | 231.0 | 1.99 | -49.03 |


## Isostructural NaRHfP2SO12, R = Al, Ga and In, Cc (No. 9) (±0.03 eV/atom)

| compound | a (Å) | b (Å) | c (Å) | β (°) | volume per formula unit (Å³) | R–O distance (Å) | formation energy (eV/atom) |
| --- | --- | --- | --- | --- | --- | --- | --- |
| NaAlHfP2SO12 | 14.795 | 8.524 | 8.953 | 125.1 | 231.0 | 1.82 | -2.724 |
| NaGaHfP2SO12 | 14.883 | 8.599 | 8.988 | 125.0 | 235.5 | 1.87 | -2.546 |
| NaInHfP2SO12 | 15.202 | 8.761 | 9.087 | 124.6 | 249.0 | 2.03 | -2.515 |